# Solid-state reactions, energies at 0 K (calculated)

3 Rb2O + Ga2Se3 → 3 Rb2Se + Ga2O3   -8.85 ± 0.4 eV
3 KBr + ScF3 → 3 KF + ScBr3   4.13 ± 0.07 eV
LaCl3 + NdI3 → LaI3 + NdCl3   -0.43 ± 0.06 eV

* * *

Rb2O + CdI2 = 2 RbI + CdO
Formation energies (kJ/mol): Rb2O -324.0; CdI2 -205.5; RbI -333.5; CdO -256.8.
ΔE = 2×(-333.5) + 1×(-256.8) − 1×(-324.0) − 1×(-205.5) ≈ -394 ± 10 kJ/mol

3 ZnCl2 + Al2Te3 = 3 ZnTe + 2 AlCl3
Formation energies (kJ/mol): ZnCl2 -420; Al2Te3 -273; ZnTe -117; AlCl3 -711.
ΔE = 3×(-117) + 2×(-711) − 3×(-420) − 1×(-273) = -240 ± 40 kJ/mol

3 MgF2 + La2O3 = 3 MgO + 2 LaF3
Formation energies (kJ/mol): MgF2 -1127.34; La2O3 -1791.93; MgO -603.70; LaF3 -1724.61.
ΔE = 3×(-603.70) + 2×(-1724.61) − 3×(-1127.34) − 1×(-1791.93) ≈ -86 ± 20 kJ/mol

3 KCl + LaI3 = 3 KI + LaCl3
Formation energies (kJ/mol): KCl -436.9; LaI3 -673.3; KI -328.7; LaCl3 -1075.6.
ΔE = 3×(-328.7) + 1×(-1075.6) − 3×(-436.9) − 1×(-673.3) ≈ -78 ± 7 kJ/mol

2 NaI + Cs2S = Na2S + 2 CsI
Formation energies (kJ/mol): NaI -290; Cs2S -361; Na2S -372; CsI -348.
ΔE = 1×(-372) + 2×(-348) − 2×(-290) − 1×(-361) = -127 ± 15 kJ/mol

2 Na2O + HfF4 = 4 NaF + HfO2
Formation energies (kJ/mol): Na2O -414.0; HfF4 -1941.1; NaF -576.3; HfO2 -1122.2.
ΔE = 4×(-576.3) + 1×(-1122.2) − 2×(-414.0) − 1×(-1941.1) ≈ -658 ± 18 kJ/mol

BeCl2 + CaO = BeO + CaCl2
Formation energies (kJ/mol): BeCl2 -501; CaO -635; BeO -611; CaCl2 -801.
ΔE = 1×(-611) + 1×(-801) − 1×(-501) − 1×(-635) = -276 ± 8 kJ/mol

3 K2O + 2 ScI3 = 6 KI + Sc2O3
Formation energies (kJ/mol): K2O -350.1; ScI3 -501.3; KI -328.7; Sc2O3 -1922.5.
ΔE = 6×(-328.7) + 1×(-1922.5) − 3×(-350.1) − 2×(-501.3) ≈ -1842 ± 30 kJ/mol

3 CdF2 + Sc2S3 = 3 CdS + 2 ScF3
Formation energies (kJ/mol): CdF2 -705.4; Sc2S3 -1068.4; CdS -154.5; ScF3 -1652.7.
ΔE = 3×(-154.5) + 2×(-1652.7) − 3×(-705.4) − 1×(-1068.4) ≈ -584 ± 30 kJ/mol

3 ZnBr2 + 2 GaF3 = 3 ZnF2 + 2 GaBr3
Formation energies (kJ/mol): ZnBr2 -320.4; GaF3 -1135.1; ZnF2 -772.5; GaBr3 -373.4.
ΔE = 3×(-772.5) + 2×(-373.4) − 3×(-320.4) − 2×(-1135.1) ≈ 167 ± 12 kJ/mol

* * *

# Mixtures of solids and their lowest-energy products at 0 K

6 Rb2O + 2 Cr -> Rb + Rb9O2 + 2 RbCrO2   -2.80 ± 0.4 eV
H2O + Gd2O3 -> 2 GdHO2   -0.47 ± 0.3 eV

* * *

# Isostructural RbRO3, R = Zn, Cd and Hg, Pm-3m (No. 221) (±0.7 kcal/mol per atom)

| compound | a (Å) | volume per formula unit (Å³) | R–O distance (Å) | energy of formation (kcal/mol) |
| --- | --- | --- | --- | --- |
| RbZnO3 | 4.140 | 71.0 | 2.07 | -63 |
| RbCdO3 | 4.404 | 85.4 | 2.20 | -40 |
| RbHgO3 | 4.257 | 77.1 | 2.13 | -12 |

* * *

# Mixtures of solids and their lowest-energy products at 0 K

Rb2O + Tb2O3: no products of lower energy found

UTe3 + TiTe2: no products of lower energy found

PbCl2 + Sm = Pb + SmCl2
Formation energies (kJ/mol): PbCl2 -359; Sm 0; Pb 0; SmCl2 -802.
ΔE = 1×(0) + 1×(-802) − 1×(-359) − 1×(0) = -443 ± 8 kJ/mol

ReSe2 + 4 Rb = Re + 2 Rb2Se
Formation energies (kJ/mol): ReSe2 -130; Rb 0; Re 0; Rb2Se -362.
ΔE = 1×(0) + 2×(-362) − 1×(-130) − 4×(0) = -594 ± 30 kJ/mol

CaTe + Bi2Te3: no products of lower energy found

Sm2Te3 + SnTe: no products of lower energy found

Pr2O3 + La: no products of lower energy found

Tl2S + Bi: no products of lower energy found

* * *

# Isostructural Rb3MO3, M = Dy, Ho, Er, Tm and Lu, P2_1/c (No. 14) (±0.03 eV per atom)

compound	a (Å)	b (Å)	c (Å)	β (°)	formation energy (eV per formula unit)
Rb3DyO3	7.660	7.294	11.804	92.6	−15.08
Rb3HoO3	7.664	7.287	11.738	92.8	−15.14
Rb3ErO3	7.658	7.277	11.703	93.0	−15.22
Rb3TmO3	7.645	7.262	11.674	93.1	−15.29
Rb3LuO3	7.683	7.230	11.534	93.7	−15.26

* * *

# Isostructural Rb3MO3, M = Dy, Ho, Er, Tm and Lu, C2/m (No. 12)

{"compound": "Rb3DyO3", "a (Å)": "7.672", "b (Å)": "12.159", "c (Å)": "7.136", "β (°)": "98.6", "volume per formula unit (Å³)": "164.6", "formation energy (eV per formula unit)": "-14.98"}
{"compound": "Rb3HoO3", "a (Å)": "7.651", "b (Å)": "12.153", "c (Å)": "7.124", "β (°)": "98.7", "volume per formula unit (Å³)": "163.7", "formation energy (eV per formula unit)": "-15.05"}
{"compound": "Rb3ErO3", "a (Å)": "7.629", "b (Å)": "12.133", "c (Å)": "7.130", "β (°)": "99.0", "volume per formula unit (Å³)": "163.0", "formation energy (eV per formula unit)": "-15.14"}
{"compound": "Rb3TmO3", "a (Å)": "7.611", "b (Å)": "12.099", "c (Å)": "7.122", "β (°)": "99.1", "volume per formula unit (Å³)": "161.9", "formation energy (eV per formula unit)": "-15.21"}
{"compound": "Rb3LuO3", "a (Å)": "7.588", "b (Å)": "12.064", "c (Å)": "7.091", "β (°)": "99.6", "volume per formula unit (Å³)": "160.0", "formation energy (eV per formula unit)": "-15.18"}

* * *

# Rb2O polymorphs (±1.9 kJ/mol)

A) Pnma, 69.3 Å³ per formula unit, energy above the lowest 4.2 kJ/mol
   Rb: 5 O at 2.76–3.54 Å
   Rb: 4 O at 2.83–2.87 Å
   O: 9 Rb at 2.76–3.54 Å
B) Fm-3m, 75.3 Å³ per formula unit, energy above the lowest 0.0 kJ/mol
   Rb: 4 O at 2.90 Å
   O: 8 Rb at 2.90 Å
C) P31m, 68.9 Å³ per formula unit, energy above the lowest 9.7 kJ/mol
   Rb: 4 O at 2.72–2.97 Å
   Rb: 5 O at 2.93–3.31 Å
   O: 9 Rb at 2.72–3.31 Å
   O: 9 Rb at 2.93–2.97 Å
D) Cm, 68.8 Å³ per formula unit, energy above the lowest 9.7 kJ/mol
   Rb: 5 O at 2.94–3.26 Å
   Rb: 4 O at 2.72–2.96 Å
   Rb: 5 O at 2.93–3.28 Å
   Rb: 4 O at 2.72–2.96 Å
   O: 9 Rb at 2.72–3.28 Å
   O: 9 Rb at 2.93–2.96 Å
E) Pbca, 75.7 Å³ per formula unit, energy above the lowest 7.7 kJ/mol
   Rb: 4 O at 2.82–2.92 Å
   Rb: 3 O at 2.73–2.93 Å
   O: 7 Rb at 2.73–2.93 Å